## Mixtures of solids and their lowest-energy products at 0 K (computed, from a machine-learned potential)

Sb2O3 + 6 Cs -> Cs3Sb + Cs3SbO3
Formation energies (eV): Sb2O3 -7.41; Cs 0.00; Cs3Sb -2.00; Cs3SbO3 -12.07.
ΔE = 1×(-2.00) + 1×(-12.07) − 1×(-7.41) − 6×(0.00) = -6.66 ± 0.2 eV

Pr2S3 + Dy -> DyS + 2 PrS
Formation energies (eV): Pr2S3 -12.133; Dy 0.000; DyS -4.579; PrS -4.726.
ΔE = 1×(-4.579) + 2×(-4.726) − 1×(-12.133) − 1×(0.000) ≈ -1.90 ± 0.2 eV

2 IrF3 + 3 Pb -> 2 Ir + 3 PbF2
Formation energies (eV): IrF3 -5.637; Pb 0.000; Ir 0.000; PbF2 -6.965.
ΔE = 2×(0.000) + 3×(-6.965) − 2×(-5.637) − 3×(0.000) ≈ -9.62 ± 0.2 eV

Hf3N4 + ScN: no products of lower energy found

3 Ag2S + 2 Ga → 6 Ag + Ga2S3
Formation energies (kcal/mol): Ag2S −7; Ga 0; Ag 0; Ga2S3 −100.
ΔE = 6×(0) + 1×(−100) − 3×(−7) − 2×(0) = −79 ± 9 kcal/mol

RuTe2 + HgTe: no products of lower energy found